Crystal structure (computed, from a machine-learned potential, ±0.03 eV per atom)

YMnCrO5
Space group P2_1/c (No. 14), 32 atoms in the conventional cell
Cell: a = 5.693 Å, b = 8.473 Å, c = 7.230 Å, β = 90.90 °
Y ×4 at 0.4954 0.3275 0.3624; neighbours 8 O at 2.29–2.48 Å
Mn ×4 at 0.0038 0.1497 0.0886; neighbours 5 O at 1.89–2.01 Å
Cr ×4 at 0.7550 0.4962 0.0072; neighbours 6 O at 1.80–1.97 Å
O ×4 at 0.0077 0.0733 0.3514; neighbours 2 Cr at 1.80–1.93 Å, 1 Mn at 2.01 Å
O ×4 at 0.5063 0.0538 0.3342; neighbours 2 Cr at 1.92–1.95 Å, 2 Y at 2.33–2.39 Å
O ×4 at 0.7730 0.0011 0.0004; neighbours 2 Mn at 1.92 Å, 2 Y at 2.35 Å
O ×4 at 0.7456 0.2937 0.1079; neighbours 1 Cr at 1.86 Å, 1 Mn at 1.92 Å, 2 Y at 2.36–2.48 Å
O ×4 at 0.7401 0.7080 0.8946; neighbours 1 Mn at 1.89 Å, 1 Cr at 1.97 Å, 2 Y at 2.29–2.45 Å
Volume 87.2 Å³ per formula unit, formation energy −21.71 eV per formula unit